## Crystal structures (calculated, ±0.03 eV per atom)

### Li2MnO3
Space group C2/m (No. 12), 24 atoms in the conventional cell
Cell: a = 14.790 Å, b = 2.826 Å, c = 4.970 Å, β = 108.45 °
Li ×2 at 0.5000 0.0000 0.0000
Li ×2 at 0.5000 0.5000 0.5000
Li ×4 at 0.3379 0.5000 0.0139
Mn ×4 at 0.6616 0.0000 0.5057
O ×4 at 0.2440 0.0000 0.7147
O ×4 at 0.4067 0.5000 0.7268
O ×4 at 0.5911 0.0000 0.7347
Volume 49.3 Å³ per formula unit, formation energy -12.95 eV per formula unit

### Li7Mn11O24
Space group P-1 (No. 2), 126 atoms in the conventional cell
Cell: a = 5.707 Å, b = 5.760 Å, c = 42.420 Å, α = 89.13 °, β = 89.65 °, γ = 60.45 °
Li: neighbours 4 to 6 O at 1.87–2.07 Å
Mn: neighbours 6 O at 1.80–2.21 Å, 0 to 2 Mn at 2.81 Å
O: neighbours 2 to 3 Mn at 1.80–2.21 Å, 1 to 2 Li at 1.87–2.07 Å
Volume 404.3 Å³ per formula unit, formation energy -87.20 eV per formula unit

### Li11Mn11O26
Space group P1 (No. 1), 48 atoms in the conventional cell
Cell: a = 2.921 Å, b = 5.025 Å, c = 31.641 Å, α = 86.03 °, β = 88.02 °, γ = 77.86 °
Li ×1 at 0.6823 0.0862 0.1135
Li ×1 at 0.5295 0.5767 0.0764
Li ×1 at 0.9007 0.5731 0.4155
Li ×1 at 0.4409 0.4581 0.4971
Li ×1 at 0.0270 0.3221 0.5755
Li ×1 at 0.6140 0.1879 0.6538
Li ×1 at 0.2011 0.0534 0.7320
Li ×1 at 0.7872 0.9175 0.8102
Li ×1 at 0.3212 0.8095 0.8878
Li ×1 at 0.9864 0.6616 0.9710
Li ×1 at 0.1531 0.1636 0.0032
Mn ×1 at 0.0218 0.5293 0.1479
Mn ×1 at 0.5392 0.4078 0.2258
Mn ×1 at 0.0601 0.2732 0.3022
Mn ×1 at 0.1397 0.0253 0.4584
Mn ×1 at 0.5810 0.1394 0.3795
Mn ×1 at 0.7318 0.8896 0.5361
Mn ×1 at 0.3192 0.7555 0.6141
Mn ×1 at 0.9065 0.6213 0.6921
Mn ×1 at 0.0869 0.3471 0.8480
Mn ×1 at 0.4938 0.4867 0.7701
Mn ×1 at 0.6443 0.2316 0.9282
O ×1 at 0.8449 0.9861 0.0486
O ×1 at 0.0999 0.3596 0.1000
O ×1 at 0.7644 0.7772 0.0281
O ×1 at 0.5998 0.2969 0.1714
O ×1 at 0.4467 0.7541 0.1311
O ×1 at 0.1170 0.1713 0.2479
O ×1 at 0.9645 0.6300 0.2092
O ×1 at 0.6380 0.0394 0.3245
O ×1 at 0.4847 0.4986 0.2856
O ×1 at 0.1685 0.9027 0.4012
O ×1 at 0.0024 0.3701 0.3628
O ×1 at 0.8090 0.7536 0.4799
O ×1 at 0.4858 0.2883 0.4355
O ×1 at 0.3985 0.6194 0.5580
O ×1 at 0.0658 0.1608 0.5142
O ×1 at 0.9856 0.4854 0.6359
O ×1 at 0.6517 0.0263 0.5919
O ×1 at 0.5718 0.3518 0.7137
O ×1 at 0.2385 0.8924 0.6698
O ×1 at 0.1568 0.2174 0.7912
O ×1 at 0.8255 0.7580 0.7478
O ×1 at 0.7384 0.0854 0.8688
O ×1 at 0.4149 0.6221 0.8258
O ×1 at 0.2215 0.9958 0.9433
O ×1 at 0.0541 0.4715 0.9045
O ×1 at 0.5712 0.3885 0.9766
Volume 452.8 Å³ per formula unit, formation energy -96.41 eV per formula unit

### Li4Mn3O7
Space group P-1 (No. 2), 28 atoms in the conventional cell
Cell: a = 4.973 Å, b = 5.678 Å, c = 9.182 Å, α = 90.33 °, β = 99.43 °, γ = 106.75 °
Li ×2 at 0.3478 0.7118 0.2237
Li ×2 at 0.7648 0.5727 0.0956
Li ×2 at 0.0943 0.1471 0.6283
Li ×1 at 0.5000 0.0000 0.5000
Li ×1 at 0.5000 0.5000 0.5000
Mn ×2 at 0.9227 0.3531 0.3690
Mn ×2 at 0.2194 0.9286 0.9262
Mn ×2 at 0.3456 0.2133 0.2281
O ×2 at 0.1832 0.6600 0.4418
O ×2 at 0.5011 0.2323 0.9989
O ×2 at 0.6337 0.5111 0.2891
O ×2 at 0.9362 0.0891 0.8584
O ×2 at 0.0473 0.3755 0.1718
O ×2 at 0.3704 0.9468 0.7050
O ×2 at 0.8136 0.8121 0.5733
Volume 122.3 Å³ per formula unit, formation energy -30.55 eV per formula unit

### LiMnO2
Space group Cm (No. 8), 8 atoms in the conventional cell
Cell: a = 5.520 Å, b = 2.824 Å, c = 5.061 Å, β = 92.98 °
Li ×2 at 0.8236 0.5000 0.4171
Mn ×2 at 0.5147 0.5000 0.9763
O ×2 at 0.6368 0.0000 0.2145
O ×2 at 0.8581 0.5000 0.7835
Volume 39.4 Å³ per formula unit, formation energy -8.66 eV per formula unit

### LiMn5O8
Space group P1 (No. 1), 56 atoms in the conventional cell
Cell: a = 8.228 Å, b = 8.362 Å, c = 8.424 Å, α = 90.24 °, β = 90.15 °, γ = 90.04 °
Li ×1 at 0.1253 0.6214 0.6285
Li ×1 at 0.6248 0.8789 0.3703
Li ×1 at 0.8729 0.1237 0.8711
Li ×1 at 0.3784 0.3779 0.1298
Mn ×1 at 0.4955 0.5065 0.4948
Mn ×1 at 0.9994 0.4943 0.9967
Mn ×1 at 0.8740 0.6259 0.3742
Mn ×1 at 0.3774 0.6279 0.8801
Mn ×1 at 0.6278 0.6254 0.1269
Mn ×1 at 0.2505 0.7451 0.2522
Mn ×1 at 0.7535 0.7514 0.7465
Mn ×1 at 0.8765 0.8766 0.1251
Mn ×1 at 0.1281 0.8738 0.8799
Mn ×1 at 0.3766 0.8755 0.6261
Mn ×1 at 0.9999 0.9963 0.5048
Mn ×1 at 0.5049 0.0071 0.0039
Mn ×1 at 0.3729 0.1230 0.3736
Mn ×1 at 0.1249 0.1247 0.1255
Mn ×1 at 0.6225 0.1266 0.6209
Mn ×1 at 0.7460 0.2435 0.2474
Mn ×1 at 0.2492 0.2526 0.7539
Mn ×1 at 0.1223 0.3704 0.3765
Mn ×1 at 0.6236 0.3774 0.8738
Mn ×1 at 0.8719 0.3711 0.6196
O ×1 at 0.3998 0.6239 0.1081
O ×1 at 0.8644 0.6426 0.1366
O ×1 at 0.3806 0.6467 0.6538
O ×1 at 0.1087 0.5948 0.3766
O ×1 at 0.8704 0.5989 0.6013
O ×1 at 0.6402 0.6328 0.3492
O ×1 at 0.1489 0.6439 0.8802
O ×1 at 0.6137 0.6158 0.8940
O ×1 at 0.3701 0.9006 0.3846
O ×1 at 0.1131 0.8895 0.1115
O ×1 at 0.8794 0.8683 0.3463
O ×1 at 0.6505 0.8578 0.1222
O ×1 at 0.3609 0.8581 0.8802
O ×1 at 0.1419 0.8742 0.6570
O ×1 at 0.9004 0.8729 0.8951
O ×1 at 0.6098 0.9015 0.6236
O ×1 at 0.1366 0.1373 0.3598
O ×1 at 0.3577 0.1300 0.1504
O ×1 at 0.8919 0.1013 0.1176
O ×1 at 0.1310 0.1043 0.9018
O ×1 at 0.5997 0.1220 0.3924
O ×1 at 0.6171 0.1487 0.8469
O ×1 at 0.3858 0.1146 0.6060
O ×1 at 0.8505 0.1413 0.6260
O ×1 at 0.3495 0.3548 0.3766
O ×1 at 0.8906 0.3704 0.3917
O ×1 at 0.1191 0.3493 0.1471
O ×1 at 0.3901 0.4029 0.8782
O ×1 at 0.8575 0.3746 0.8434
O ×1 at 0.6307 0.4026 0.1163
O ×1 at 0.1015 0.3701 0.6046
O ×1 at 0.6392 0.3567 0.6188
Volume 144.9 Å³ per formula unit, formation energy -28.89 eV per formula unit

### Li7Mn11O24
Space group P-1 (No. 2), 42 atoms in the conventional cell
Cell: a = 5.686 Å, b = 5.791 Å, c = 14.077 Å, α = 91.31 °, β = 90.17 °, γ = 118.99 °
Li ×2 at 0.9887 0.4959 0.6219
Li ×1 at 0.0000 0.0000 0.5000
Li ×2 at 0.3441 0.1901 0.9547
Li ×2 at 0.3374 0.1737 0.7019
Mn ×2 at 0.3302 0.1617 0.3390
Mn ×1 at 0.5000 0.5000 0.5000
Mn ×2 at 0.3394 0.6853 0.8312
Mn ×2 at 0.8413 0.6842 0.8310
Mn ×1 at 0.5000 0.0000 0.5000
Mn ×2 at 0.8377 0.1806 0.8295
Mn ×1 at 0.0000 0.5000 0.0000
O ×2 at 0.2014 0.3288 0.4156
O ×2 at 0.6371 0.3119 0.4226
O ×2 at 0.6443 0.8156 0.4314
O ×2 at 0.7952 0.1259 0.5870
O ×2 at 0.1612 0.8294 0.9052
O ×2 at 0.5140 0.9858 0.7550
O ×2 at 0.9647 0.9849 0.7523
O ×2 at 0.6605 0.8243 0.9061
O ×2 at 0.0186 0.5397 0.7579
O ×2 at 0.7093 0.3752 0.9072
O ×2 at 0.4802 0.4537 0.2464
O ×2 at 0.1614 0.3729 0.9069
Volume 405.2 Å³ per formula unit, formation energy -87.14 eV per formula unit

### Li6Mn15O32
Space group C2/m (No. 12), 106 atoms in the conventional cell
Cell: a = 9.898 Å, b = 5.705 Å, c = 19.005 Å, β = 100.11 °
Li ×4 at 0.0272 0.5000 0.0919
Li ×4 at 0.2823 0.5000 0.8504
Li ×4 at 0.2191 0.5000 0.6557
Mn ×4 at 0.8767 0.0000 0.1190
Mn ×4 at 0.2500 0.7500 0.0000
Mn ×4 at 0.2485 0.0000 0.7492
Mn ×4 at 0.2500 0.2500 0.5000
Mn ×8 at 0.0016 0.7518 0.7497
Mn ×4 at 0.1253 0.5000 0.3769
Mn ×2 at 0.0000 0.5000 0.5000
O ×8 at 0.9168 0.2367 0.0671
O ×4 at 0.9533 0.0000 0.8080
O ×4 at 0.7014 0.0000 0.0600
O ×4 at 0.3047 0.5000 0.9490
O ×4 at 0.9339 0.5000 0.8016
O ×8 at 0.3230 0.7753 0.6901
O ×8 at 0.1791 0.7740 0.8056
O ×4 at 0.0657 0.0000 0.6974
O ×4 at 0.2058 0.0000 0.5591
O ×4 at 0.1845 0.5000 0.5531
O ×4 at 0.0466 0.5000 0.6903
O ×8 at 0.0730 0.2786 0.4410
Volume 528.3 Å³ per formula unit, formation energy -103.45 eV per formula unit